Crystal structures (calculated, from a machine-learned potential, ±0.7 kcal/mol per atom)

Li3Cr2P3O12
Space group P1 (No. 1), 40 atoms in the conventional cell
Cell: a = 8.219 Å, b = 8.230 Å, c = 8.771 Å, α = 62.09 °, β = 89.96 °, γ = 60.22 °
Li ×1 at 0.9203 0.4136 0.8504; neighbours 4 O at 1.91–2.15 Å
Li ×1 at 0.6689 0.0682 0.8512; neighbours 4 O at 1.89–2.10 Å
Li ×1 at 0.2371 0.9168 0.6512; neighbours 4 O at 1.95–2.45 Å
Li ×1 at 0.7353 0.1848 0.1467; neighbours 4 O at 1.91–2.17 Å
Li ×1 at 0.3294 0.9337 0.1361; neighbours 4 O at 1.92–2.08 Å
Li ×1 at 0.0791 0.6059 0.1297; neighbours 4 O at 1.91–2.03 Å
Cr ×1 at 0.6484 0.7013 0.9515; neighbours 6 O at 1.94–2.00 Å
Cr ×1 at 0.8525 0.2881 0.5662; neighbours 6 O at 1.92–2.01 Å
Cr ×1 at 0.1437 0.7145 0.4276; neighbours 6 O at 1.91–2.02 Å
Cr ×1 at 0.3475 0.3044 0.0437; neighbours 6 O at 1.94–2.00 Å
P ×1 at 0.9608 0.7885 0.7482; neighbours 4 O at 1.50–1.55 Å
P ×1 at 0.5383 0.5036 0.7470; neighbours 4 O at 1.50–1.56 Å
P ×1 at 0.2503 0.2124 0.7463; neighbours 4 O at 1.49–1.57 Å
P ×1 at 0.7488 0.7894 0.2470; neighbours 4 O at 1.49–1.57 Å
P ×1 at 0.4650 0.4980 0.2513; neighbours 4 O at 1.51–1.55 Å
P ×1 at 0.0399 0.2127 0.2461; neighbours 4 O at 1.51–1.56 Å
O ×1 at 0.8257 0.7054 0.7960; neighbours 1 P at 1.54 Å, 1 Li at 1.92 Å, 1 Cr at 2.00 Å
O ×1 at 0.8690 0.0090 0.7379; neighbours 1 P at 1.53 Å, 1 Li at 1.89 Å, 1 Cr at 2.00 Å
O ×1 at 0.5341 0.3075 0.9004; neighbours 1 P at 1.56 Å, 2 Li at 1.98–2.17 Å, 1 Cr at 1.98 Å
O ×1 at 0.7465 0.3881 0.7323; neighbours 1 P at 1.53 Å, 1 Li at 1.91 Å, 1 Cr at 1.99 Å
O ×1 at 0.0006 0.8162 0.5735; neighbours 1 P at 1.50 Å, 1 Cr at 1.93 Å
O ×1 at 0.5058 0.6670 0.8014; neighbours 1 P at 1.53 Å, 1 Li at 1.95 Å, 1 Cr at 1.97 Å
O ×1 at 0.4679 0.0285 0.8010; neighbours 1 P at 1.53 Å, 1 Li at 1.92 Å, 1 Cr at 1.98 Å
O ×1 at 0.2088 0.2484 0.9064; neighbours 1 P at 1.57 Å, 2 Li at 1.97–2.08 Å, 1 Cr at 2.00 Å
O ×1 at 0.1566 0.6246 0.9049; neighbours 1 P at 1.55 Å, 1 Cr at 1.94 Å, 1 Li at 2.03 Å
O ×1 at 0.8048 0.5780 0.4163; neighbours 1 P at 1.49 Å, 1 Cr at 1.93 Å
O ×1 at 0.8779 0.8690 0.2642; neighbours 1 P at 1.54 Å, 1 Li at 1.91 Å, 1 Cr at 2.00 Å
O ×1 at 0.3799 0.6360 0.5726; neighbours 1 P at 1.50 Å, 1 Cr at 1.95 Å, 1 Li at 2.45 Å
O ×1 at 0.6125 0.3691 0.4324; neighbours 1 P at 1.51 Å, 1 Cr at 1.92 Å
O ×1 at 0.1235 0.1338 0.7231; neighbours 1 P at 1.53 Å, 1 Li at 1.96 Å, 1 Cr at 2.01 Å
O ×1 at 0.1973 0.4236 0.5781; neighbours 1 P at 1.49 Å, 1 Cr at 1.91 Å
O ×1 at 0.8400 0.3722 0.0935; neighbours 1 P at 1.56 Å, 1 Cr at 1.99 Å, 2 Li at 1.99–2.15 Å
O ×1 at 0.7899 0.7538 0.0865; neighbours 1 P at 1.57 Å, 1 Cr at 1.98 Å, 2 Li at 1.99–2.10 Å
O ×1 at 0.5318 0.9750 0.1923; neighbours 1 P at 1.53 Å, 1 Li at 1.96 Å, 1 Cr at 1.99 Å
O ×1 at 0.4941 0.3410 0.1899; neighbours 1 P at 1.54 Å, 1 Li at 1.91 Å, 1 Cr at 1.98 Å
O ×1 at 0.0120 0.1800 0.4262; neighbours 1 P at 1.51 Å, 1 Cr at 1.97 Å, 1 Li at 2.01 Å
O ×1 at 0.2541 0.6173 0.2607; neighbours 1 P at 1.54 Å, 1 Li at 1.91 Å, 1 Cr at 1.99 Å
O ×1 at 0.4838 0.6862 0.1094; neighbours 1 P at 1.55 Å, 1 Li at 1.92 Å, 1 Cr at 1.94 Å
O ×1 at 0.1322 0.9925 0.2568; neighbours 1 P at 1.53 Å, 1 Li at 1.92 Å, 1 Cr at 2.02 Å
O ×1 at 0.1691 0.3019 0.1948; neighbours 1 P at 1.53 Å, 1 Cr at 1.98 Å, 1 Li at 1.99 Å
Volume 216.9 Å³ per formula unit, formation energy -1188 kcal/mol

LiCrP2O7
Space group P2_1/c (No. 14), 44 atoms in the conventional cell
Cell: a = 8.211 Å, b = 4.932 Å, c = 13.077 Å, β = 116.33 °
Li ×4 at 0.4220 0.2658 0.8009; neighbours 5 O at 2.07–2.36 Å
Cr ×4 at 0.7301 0.7600 0.4674; neighbours 6 O at 1.91–2.03 Å
P ×4 at 0.7011 0.2638 0.6162; neighbours 4 O at 1.49–1.59 Å
P ×4 at 0.1713 0.7416 0.1425; neighbours 4 O at 1.48–1.60 Å
O ×4 at 0.8511 0.2091 0.7435; neighbours 2 P at 1.59 Å
O ×4 at 0.5290 0.3475 0.1178; neighbours 1 P at 1.52 Å, 1 Cr at 1.96 Å, 1 Li at 2.13 Å
O ×4 at 0.6874 0.4448 0.3592; neighbours 1 P at 1.54 Å, 1 Cr at 2.03 Å, 2 Li at 2.22–2.36 Å
O ×4 at 0.7485 0.9562 0.3412; neighbours 1 P at 1.53 Å, 1 Cr at 1.98 Å, 1 Li at 2.07 Å
O ×4 at 0.6870 0.9334 0.0906; neighbours 1 P at 1.52 Å, 1 Cr at 2.03 Å, 1 Li at 2.21 Å
O ×4 at 0.7643 0.3950 0.0435; neighbours 1 P at 1.49 Å, 1 Cr at 1.93 Å
O ×4 at 0.0121 0.2821 0.4518; neighbours 1 P at 1.48 Å, 1 Cr at 1.91 Å
Volume 118.7 Å³ per formula unit, formation energy -644 kcal/mol

LiCr2P5O16
Space group Pc (No. 7), 48 atoms in the conventional cell
Cell: a = 7.437 Å, b = 9.289 Å, c = 10.098 Å, β = 112.13 °
Li ×2 at 0.8619 0.1341 0.2558; neighbours 3 O at 1.88–2.04 Å
Cr ×2 at 0.3647 0.6355 0.5205; neighbours 6 O at 1.91–2.03 Å
Cr ×2 at 0.9167 0.8695 0.1249; neighbours 6 O at 1.92–2.07 Å
P ×2 at 0.6069 0.3601 0.6189; neighbours 4 O at 1.49–1.61 Å
P ×2 at 0.5006 0.9511 0.4939; neighbours 4 O at 1.48–1.59 Å
P ×2 at 0.5544 0.7970 0.8573; neighbours 4 O at 1.46–1.60 Å
P ×2 at 0.2677 0.3732 0.6873; neighbours 4 O at 1.50–1.64 Å
P ×2 at 0.1086 0.9107 0.4663; neighbours 4 O at 1.49–1.63 Å
O ×2 at 0.7740 0.8096 0.9158; neighbours 1 P at 1.52 Å, 1 Li at 2.03 Å, 1 Cr at 2.05 Å
O ×2 at 0.4849 0.3152 0.7077; neighbours 2 P at 1.55–1.64 Å
O ×2 at 0.2881 0.5621 0.3288; neighbours 1 P at 1.50 Å, 1 Cr at 1.92 Å
O ×2 at 0.4641 0.7345 0.7143; neighbours 1 P at 1.46 Å, 1 Cr at 2.03 Å
O ×2 at 0.3190 0.9901 0.5303; neighbours 2 P at 1.57–1.63 Å
O ×2 at 0.4700 0.9557 0.8544; neighbours 2 P at 1.59 Å
O ×2 at 0.5012 0.2045 0.9616; neighbours 1 P at 1.48 Å, 1 Cr at 2.01 Å
O ×2 at 0.4886 0.7179 0.9681; neighbours 2 P at 1.56–1.61 Å
O ×2 at 0.0058 0.0411 0.0608; neighbours 1 P at 1.50 Å, 1 Cr at 1.93 Å
O ×2 at 0.2209 0.4837 0.5700; neighbours 1 P at 1.51 Å, 1 Cr at 1.95 Å
O ×2 at 0.1366 0.7521 0.4698; neighbours 1 P at 1.49 Å, 1 Cr at 1.91 Å
O ×2 at 0.0157 0.9671 0.3139; neighbours 1 P at 1.52 Å, 1 Li at 1.88 Å, 1 Cr at 1.99 Å
O ×2 at 0.1442 0.2394 0.6439; neighbours 1 P at 1.51 Å, 1 Cr at 1.92 Å
O ×2 at 0.8030 0.7060 0.1835; neighbours 1 P at 1.49 Å, 1 Cr at 1.94 Å
O ×2 at 0.6798 0.9931 0.1119; neighbours 1 P at 1.51 Å, 1 Li at 2.04 Å, 1 Cr at 2.07 Å
O ×2 at 0.6028 0.4820 0.0921; neighbours 1 P at 1.49 Å, 1 Cr at 1.97 Å
Volume 323.1 Å³ per formula unit, formation energy -1360 kcal/mol

Li3Cr2P3O12
Space group P1 (No. 1), 80 atoms in the conventional cell
Cell: a = 8.426 Å, b = 8.836 Å, c = 14.382 Å, α = 85.66 °, β = 76.18 °, γ = 64.47 °
Li: neighbours 3 to 4 O at 1.87–2.21 Å
Cr: neighbours 5 to 6 O at 1.83–2.14 Å
P: neighbours 4 O at 1.50–1.57 Å
O: neighbours 1 P at 1.50–1.57 Å, 0 to 2 Li at 1.87–2.21 Å, 0 to 1 Cr at 1.83–2.14 Å
Volume 234.4 Å³ per formula unit, formation energy -1145 kcal/mol

LiCrP3O9
Space group P2_1/c (No. 14), 56 atoms in the conventional cell
Cell: a = 5.299 Å, b = 11.985 Å, c = 13.274 Å, β = 93.21 °
Li ×4 at 0.0885 0.0074 0.7304; neighbours 3 O at 1.89–1.95 Å
Cr ×2 at 0.0000 0.0000 0.0000; neighbours 6 O at 2.02–2.55 Å
Cr ×2 at 0.0000 0.5000 0.0000; neighbours 6 O at 2.02–2.46 Å
P ×4 at 0.7663 0.2489 0.0060; neighbours 4 O at 1.48–1.59 Å
P ×4 at 0.4200 0.9082 0.3497; neighbours 4 O at 1.48–1.58 Å
P ×4 at 0.4860 0.9065 0.1344; neighbours 4 O at 1.48–1.61 Å
O ×4 at 0.9004 0.3427 0.9596; neighbours 1 P at 1.48 Å, 1 Cr at 2.02 Å
O ×4 at 0.9171 0.3453 0.5489; neighbours 1 P at 1.48 Å, 1 Cr at 2.02 Å
O ×4 at 0.6723 0.5403 0.8665; neighbours 1 P at 1.48 Å, 1 Li at 1.90 Å, 1 Cr at 2.46 Å
O ×4 at 0.7589 0.5671 0.6497; neighbours 1 P at 1.48 Å, 1 Li at 1.89 Å, 1 Cr at 2.55 Å
O ×4 at 0.6871 0.0046 0.9055; neighbours 1 P at 1.48 Å, 1 Cr at 2.02 Å
O ×4 at 0.8070 0.0215 0.6308; neighbours 1 P at 1.50 Å, 1 Li at 1.95 Å, 1 Cr at 2.08 Å
O ×4 at 0.6198 0.1378 0.7617; neighbours 2 P at 1.58–1.61 Å
O ×4 at 0.5472 0.2952 0.4289; neighbours 2 P at 1.58 Å
O ×4 at 0.5911 0.2953 0.0903; neighbours 2 P at 1.57–1.59 Å
Volume 210.4 Å³ per formula unit, formation energy -779 kcal/mol

LiCrP4O12
Space group C2/c (No. 15), 72 atoms in the conventional cell
Cell: a = 15.100 Å, b = 7.226 Å, c = 9.470 Å, β = 121.82 °
Li ×4 at 0.5000 0.1955 0.7500; neighbours 6 O at 1.86–2.33 Å
Cr ×4 at 0.5000 0.6351 0.7500; neighbours 6 O at 1.97 Å
P ×8 at 0.1356 0.1644 0.1588; neighbours 4 O at 1.48–1.58 Å
P ×8 at 0.1298 0.5770 0.1377; neighbours 4 O at 1.46–1.59 Å
O ×8 at 0.5942 0.1991 0.2242; neighbours 1 P at 1.48 Å, 1 Cr at 1.97 Å
O ×8 at 0.1346 0.3734 0.2059; neighbours 2 P at 1.58–1.59 Å, 1 Li at 2.33 Å
O ×8 at 0.6122 0.6380 0.9872; neighbours 1 P at 1.48 Å, 1 Cr at 1.98 Å
O ×8 at 0.2493 0.1064 0.2892; neighbours 2 P at 1.55–1.59 Å
O ×8 at 0.4343 0.4249 0.7943; neighbours 1 P at 1.49 Å, 1 Cr at 1.98 Å, 1 Li at 2.08 Å
O ×8 at 0.4223 0.0819 0.5433; neighbours 1 P at 1.46 Å, 1 Li at 1.86 Å
Volume 219.5 Å³ per formula unit, formation energy -1012 kcal/mol

Li4CrP2O9
Space group Pbca (No. 61), 128 atoms in the conventional cell
Cell: a = 6.606 Å, b = 14.367 Å, c = 14.418 Å
Li ×8 at 0.7804 0.5020 0.5018; neighbours 4 O at 1.92–2.30 Å
Li ×8 at 0.2423 0.5255 0.7498; neighbours 4 O at 1.96–2.02 Å
Li ×8 at 0.0136 0.6240 0.1258; neighbours 5 O at 1.98–2.30 Å
Li ×8 at 0.2184 0.7328 0.4855; neighbours 3 O at 2.04–2.07 Å
Cr ×8 at 0.7527 0.7328 0.7459; neighbours 6 O at 1.73–1.99 Å
P ×8 at 0.4894 0.6121 0.6060; neighbours 4 O at 1.51–1.55 Å
P ×8 at 0.4977 0.6152 0.1423; neighbours 4 O at 1.51–1.56 Å
O ×8 at 0.4866 0.5084 0.5872; neighbours 1 P at 1.51 Å, 3 Li at 1.98–2.30 Å
O ×8 at 0.0086 0.5417 0.2820; neighbours 1 P at 1.52 Å, 2 Li at 1.96 Å
O ×8 at 0.4974 0.5786 0.0438; neighbours 1 P at 1.51 Å, 2 Li at 1.92–1.97 Å
O ×8 at 0.6834 0.6321 0.6632; neighbours 1 P at 1.55 Å, 1 Cr at 1.93 Å, 1 Li at 2.02 Å
O ×8 at 0.3016 0.6336 0.6657; neighbours 1 P at 1.54 Å, 1 Cr at 1.94 Å, 1 Li at 2.01 Å
O ×8 at 0.4883 0.6719 0.5176; neighbours 1 P at 1.54 Å, 3 Li at 2.04–2.19 Å
O ×8 at 0.3022 0.6738 0.1552; neighbours 1 P at 1.55 Å, 1 Cr at 1.99 Å, 1 Li at 2.08 Å
O ×8 at 0.6895 0.6786 0.1466; neighbours 1 P at 1.56 Å, 1 Cr at 1.96 Å, 2 Li at 2.07–2.30 Å
O ×8 at 0.9977 0.7460 0.7066; neighbours 2 Cr at 1.73–1.83 Å, 1 Li at 2.20 Å
Volume 171.0 Å³ per formula unit, formation energy -918 kcal/mol

LiCrP4O12
Space group P2_1/c (No. 14), 72 atoms in the conventional cell
Cell: a = 7.317 Å, b = 12.625 Å, c = 11.194 Å, β = 129.72 °
Li ×4 at 0.0331 0.2225 0.0630; neighbours 3 O at 1.87–1.95 Å
Cr ×4 at 0.5019 0.3019 0.4568; neighbours 6 O at 1.94–2.09 Å
P ×4 at 0.1274 0.6042 0.2079; neighbours 4 O at 1.46–1.62 Å
P ×4 at 0.6068 0.1339 0.7144; neighbours 4 O at 1.49–1.60 Å
P ×4 at 0.5187 0.9140 0.6956; neighbours 4 O at 1.46–1.61 Å
P ×4 at 0.9092 0.8972 0.2063; neighbours 4 O at 1.50–1.57 Å
O ×4 at 0.1188 0.8733 0.2066; neighbours 2 P at 1.56–1.60 Å
O ×4 at 0.7660 0.8943 0.8319; neighbours 1 P at 1.46 Å, 1 Li at 1.87 Å
O ×4 at 0.6412 0.4386 0.7586; neighbours 2 P at 1.58 Å
O ×4 at 0.1547 0.3010 0.2467; neighbours 1 P at 1.51 Å, 1 Li at 1.91 Å, 1 Cr at 2.09 Å
O ×4 at 0.9831 0.6682 0.0665; neighbours 1 P at 1.46 Å, 1 Li at 1.95 Å
O ×4 at 0.6078 0.1355 0.8476; neighbours 1 P at 1.49 Å, 1 Cr at 1.98 Å
O ×4 at 0.1954 0.6478 0.3565; neighbours 1 P at 1.50 Å, 1 Cr at 1.94 Å
O ×4 at 0.6812 0.9232 0.0484; neighbours 1 P at 1.50 Å, 1 Cr at 2.01 Å
O ×4 at 0.9936 0.4932 0.1779; neighbours 2 P at 1.57–1.62 Å
O ×4 at 0.4986 0.0273 0.6213; neighbours 2 P at 1.57–1.61 Å
O ×4 at 0.4879 0.2248 0.6052; neighbours 1 P at 1.49 Å, 1 Cr at 1.98 Å
O ×4 at 0.6097 0.3362 0.9369; neighbours 1 P at 1.51 Å, 1 Cr at 1.98 Å
Volume 198.9 Å³ per formula unit, formation energy -1001 kcal/mol